Relaxed crystal structures (computed, from a machine-learned potential, ±0.05 eV per atom)

Mg14CrMo
Space group P-6m2 (No. 187), 16 atoms in the conventional cell
Cell: a = 6.241 Å, c = 9.955 Å
Mg ×3 at 0.0025 0.5013 0.0000; neighbours 10 Mg at 3.07–3.14 Å, 2 Cr at 3.12 Å
Mg ×3 at 0.0008 0.5004 0.5000; neighbours 10 Mg at 3.05–3.13 Å, 2 Mo at 3.12 Å
Mg ×6 at 0.1591 0.8409 0.2557; neighbours 1 Mo at 2.98 Å, 10 Mg at 2.98–3.26 Å, 1 Cr at 3.07 Å
Mg ×2 at 0.6667 0.3333 0.2489; neighbours 12 Mg at 3.07–3.12 Å
Cr ×1 at 0.0000 0.0000 0.0000; neighbours 12 Mg at 3.07–3.12 Å
Mo ×1 at 0.0000 0.0000 0.5000; neighbours 12 Mg at 2.98–3.12 Å
Volume 335.8 Å³ per formula unit, formation energy 2.74 eV per formula unit
Same arrangement of atoms: Mg14ZnSb, NaMg14Mo, Mg14LaTi, Mg14NbSi

---

Mg14CrMo
Space group Amm2 (No. 38), 32 atoms in the conventional cell
Cell: a = 10.008 Å, b = 6.167 Å, c = 10.885 Å
Mg ×2 at 0.0000 0.5000 0.6656; neighbours 12 Mg at 3.08–3.20 Å
Mg ×2 at 0.0000 0.0000 0.6668; neighbours 12 Mg at 3.08–3.18 Å
Mg ×4 at 0.5000 0.7494 0.4169; neighbours 8 Mg at 2.99–3.09 Å, 2 Mo at 3.08–3.18 Å, 2 Cr at 3.11–3.14 Å
Mg ×4 at 0.0000 0.7493 0.4180; neighbours 12 Mg at 3.07–3.22 Å
Mg ×8 at 0.2652 0.7544 0.5861; neighbours 1 Mo at 2.95 Å, 1 Cr at 2.97 Å, 10 Mg at 2.99–3.23 Å
Mg ×4 at 0.2541 0.0000 0.3284; neighbours 1 Cr at 3.01 Å, 11 Mg at 3.06–3.19 Å
Mg ×4 at 0.2584 0.5000 0.3273; neighbours 1 Mo at 2.95 Å, 11 Mg at 3.03–3.23 Å
Cr ×2 at 0.5000 0.5000 0.6689; neighbours 10 Mg at 2.97–3.14 Å, 2 Mo at 3.08 Å
Mo ×2 at 0.5000 0.0000 0.6722; neighbours 10 Mg at 2.95–3.18 Å, 2 Cr at 3.08 Å
Volume 335.9 Å³ per formula unit, formation energy 2.70 eV per formula unit

---

Mg2CrMo3S8
Space group R3m (No. 160), 42 atoms in the conventional cell
Cell: a = 6.974 Å, c = 18.326 Å
Mg ×3 at 0.0000 0.0000 0.3593; neighbours 4 S at 2.41 Å
Mg ×3 at 0.0000 0.0000 0.6078; neighbours 4 S at 2.31–2.45 Å
Cr ×3 at 0.6667 0.3333 0.3506; neighbours 6 S at 2.39–2.44 Å
Mo ×9 at 0.4714 0.9429 0.4984; neighbours 6 S at 2.35–2.62 Å, 2 Mo at 2.89 Å
S ×9 at 0.8270 0.6540 0.4268; neighbours 1 Cr at 2.39 Å, 1 Mg at 2.43 Å, 2 Mo at 2.54 Å
S ×9 at 0.1895 0.8105 0.5904; neighbours 1 Mg at 2.31 Å, 2 Mo at 2.40 Å, 1 Cr at 2.44 Å
S ×3 at 0.3333 0.6667 0.4082; neighbours 3 Mo at 2.35 Å, 1 Mg at 2.45 Å
S ×3 at 0.6667 0.3333 0.5609; neighbours 1 Mg at 2.41 Å, 3 Mo at 2.62 Å
Volume 257.3 Å³ per formula unit, formation energy -13.74 eV per formula unit
Same arrangement of atoms: Mg2CoMo3S8, Mg2CrW3S8, Mg2GaMo3S8, Mg2NiMo3S8

---

Mg2Cr3MoS8
Space group R-3m (No. 166), 42 atoms in the conventional cell
Cell: a = 7.183 Å, c = 17.754 Å
Mg ×6 at 0.6667 0.3333 0.2071; neighbours 4 S at 2.41 Å
Cr ×9 at 0.5000 0.0000 0.0000; neighbours 6 S at 2.42 Å
Mo ×3 at 0.3333 0.6667 0.1667; neighbours 6 S at 2.48 Å
S ×6 at 0.6667 0.3333 0.0707; neighbours 1 Mg at 2.42 Å, 3 Cr at 2.42 Å
S ×18 at 0.1805 0.3610 0.0769; neighbours 1 Mg at 2.41 Å, 2 Cr at 2.42 Å, 1 Mo at 2.48 Å
Volume 264.4 Å³ per formula unit, formation energy -14.93 eV per formula unit
Same arrangement of atoms: Mg2Cr3TiS8, CoCu2Ti3S8, Mg2Ni3MnS8, Mg2Sc3TiS8

---

MgCrMoS4
Space group Imm2 (No. 44), 28 atoms in the conventional cell
Cell: a = 6.841 Å, b = 7.292 Å, c = 10.478 Å
Mg ×2 at 0.5000 0.5000 0.1147; neighbours 4 S at 2.35–2.40 Å
Mg ×2 at 0.0000 0.5000 0.3562; neighbours 4 S at 2.42–2.43 Å
Cr ×4 at 0.5000 0.7410 0.5057; neighbours 6 S at 2.41–2.44 Å
Mo ×4 at 0.7959 0.5000 0.7496; neighbours 6 S at 2.38–2.58 Å, 1 Mo at 2.79 Å
S ×4 at 0.2197 0.5000 0.9854; neighbours 1 Mg at 2.35 Å, 2 Cr at 2.42 Å, 1 Mo at 2.47 Å
S ×4 at 0.5000 0.2823 0.7353; neighbours 1 Cr at 2.41 Å, 1 Mg at 2.42 Å, 2 Mo at 2.58 Å
S ×4 at 0.7408 0.5000 0.5153; neighbours 2 Cr at 2.41 Å, 1 Mg at 2.43 Å, 1 Mo at 2.48 Å
S ×4 at 0.0000 0.2375 0.7733; neighbours 2 Mo at 2.38 Å, 1 Mg at 2.40 Å, 1 Cr at 2.44 Å
Volume 130.7 Å³ per formula unit, formation energy -6.99 eV per formula unit

---

MgCrN2
Space group Pna2_1 (No. 33), 16 atoms in the conventional cell
Cell: a = 5.626 Å, b = 6.579 Å, c = 5.041 Å
Mg ×4 at 0.0894 0.3780 0.9913; neighbours 4 N at 2.07–2.12 Å
Cr ×4 at 0.0747 0.8728 0.9996; neighbours 4 N at 1.84–1.87 Å
N ×4 at 0.0603 0.8935 0.3683; neighbours 2 Cr at 1.84–1.87 Å, 2 Mg at 2.07 Å
N ×4 at 0.1024 0.3564 0.4107; neighbours 2 Cr at 1.86 Å, 2 Mg at 2.09–2.12 Å
Volume 46.6 Å³ per formula unit, formation energy -2.34 eV per formula unit